## Crystal structures (calculated, ±0.7 kcal/mol per atom)

### LiVS2
Space group P-3m1 (No. 164), 4 atoms in the conventional cell
Cell: a = 3.432 Å, c = 6.043 Å
Li ×1 at 0.0000 0.0000 0.5000; neighbours 6 S at 2.56 Å
V ×1 at 0.0000 0.0000 0.0000; neighbours 6 S at 2.43 Å
S ×2 at 0.3333 0.6667 0.7672; neighbours 3 V at 2.43 Å, 3 Li at 2.56 Å
Volume 61.6 Å³ per formula unit, formation energy -119 kcal/mol
Same arrangement of atoms: AgScSe2, LiFeS2, LiSnS2, LiZrSe2

### LiVS2
Space group R-3m (No. 166), 12 atoms in the conventional cell
Cell: a = 3.475 Å, c = 17.906 Å
Li ×3 at 0.6667 0.3333 0.3333; neighbours 6 S at 2.56 Å
V ×3 at 0.0000 0.0000 0.5000; neighbours 6 S at 2.44 Å
S ×6 at 0.6667 0.3333 0.5775; neighbours 3 V at 2.44 Å, 3 Li at 2.56 Å
Volume 62.4 Å³ per formula unit, formation energy -118 kcal/mol
Same arrangement of atoms: LaErSe2, MnGeTe2, Ba2NF, NaSmSe2

### LiV2S4
Space group Imma (No. 74), 28 atoms in the conventional cell
Cell: a = 6.837 Å, b = 6.926 Å, c = 9.660 Å
Li ×4 at 0.0000 0.5000 0.5000; neighbours 6 S at 2.45–2.47 Å
V ×4 at 0.7500 0.2500 0.7500; neighbours 6 S at 2.40 Å
V ×4 at 0.5000 0.5000 0.5000; neighbours 6 S at 2.38–2.40 Å
S ×8 at 0.0000 0.5060 0.2462; neighbours 3 V at 2.38–2.40 Å, 1 Li at 2.45 Å
S ×8 at 0.7428 0.2500 0.5005; neighbours 3 V at 2.40 Å, 2 Li at 2.47 Å
Volume 114.4 Å³ per formula unit, formation energy -175 kcal/mol


## Crystal structure (±0.03 eV per atom)

### Li3VS4
Space group P-43m (No. 215), 8 atoms in the conventional cell
Cell: a = 5.856 Å
Li ×3 at 0.5000 0.5000 0.0000; neighbours 4 S at 2.43 Å
V ×1 at 0.5000 0.5000 0.5000; neighbours 4 S at 2.15 Å
S ×4 at 0.7122 0.7122 0.7122; neighbours 1 V at 2.15 Å, 3 Li at 2.43 Å
Volume 200.8 Å³ per formula unit, formation energy -9.35 eV per formula unit
Same arrangement of atoms: Li3CrS4, Li3SbS4